Cu5P2O12 polymorphs (calculated, ±3 kcal/mol)

1) P-1, 206.2 Å³ per formula unit, energy above the lowest 0.0 kcal/mol; a = 4.384 Å, b = 6.038 Å, c = 8.147 Å, α = 73.8 °, β = 86.9 °, γ = 85.1 °
   Cu: 4 to 6 O at 1.79–2.40 Å
   P: 4 O at 1.50–1.61 Å
   O: 0 to 1 P at 1.50–1.61 Å, 1 to 3 Cu at 1.79–2.40 Å

2) P2_1, 199.3 Å³ per formula unit, energy above the lowest 2.8 kcal/mol; a = 4.471 Å, b = 10.184 Å, c = 8.760 Å, β = 91.7 °
   Cu: 4 to 6 O at 1.81–2.43 Å
   P: 4 O at 1.49–1.60 Å
   O: 0 to 1 P at 1.49–1.60 Å, 1 to 3 Cu at 1.81–2.43 Å

3) P2_1/c, 202.2 Å³ per formula unit, energy above the lowest 3.8 kcal/mol; a = 4.487 Å, b = 5.516 Å, c = 16.366 Å, β = 93.3 °
   Cu: 4 to 6 O at 1.82–2.46 Å
   P: 4 O at 1.50–1.61 Å
   O: 1 to 3 Cu at 1.82–2.46 Å, 0 to 1 P at 1.50–1.61 Å